Ba2SnS4 polymorphs (calculated, ±5 kJ/mol)

1) Pna2_1, 204.6 Å³ per formula unit, relative energy 10.0 kJ/mol
   Ba: 6 to 8 S at 3.06–3.49 Å
   Sn: 4 to 5 S at 2.34–3.39 Å
   S: 1 to 2 Sn at 2.34–3.39 Å, 3 to 4 Ba at 3.06–3.49 Å

2) P2_1/c, 197.4 Å³ per formula unit, relative energy 0.0 kJ/mol
   Ba: 8 to 9 S at 3.06–4.09 Å
   Sn: 4 S at 2.36–2.39 Å
   S: 1 Sn at 2.36–2.39 Å, 4 to 5 Ba at 3.06–4.09 Å

---

Ba2SrI6 polymorphs (±6 kJ/mol)

A) P-62m, 350.3 Å³ per formula unit, energy above the lowest 0.0 kJ/mol; a = 9.048 Å, c = 4.941 Å
   Ba (0.333, 0.667, 0.500): 9 I at 3.45–3.69 Å
   Sr (0.000, 0.000, 0.000): 9 I at 3.35–3.68 Å
   I (0.000, 0.594, 0.000): 1 Sr at 3.68 Å, 4 Ba at 3.69 Å
   I (0.000, 0.251, 0.500): 2 Sr at 3.35 Å, 2 Ba at 3.45 Å
B) P-31m, 444.2 Å³ per formula unit, energy above the lowest 77.4 kJ/mol; a = 8.542 Å, c = 7.030 Å
   Ba (0.333, 0.667, 0.500): 6 I at 3.41 Å
   Sr (0.000, 0.000, 0.000): 6 I at 3.27 Å
   I (0.000, 0.670, 0.763): 1 Sr at 3.27 Å, 2 Ba at 3.41 Å
C) I4/mmm, 398.7 Å³ per formula unit, energy above the lowest 27.9 kJ/mol; a = 5.722 Å, c = 24.353 Å
   Ba (0.000, 0.000, 0.665): 8 I at 3.53 Å
   Sr (0.000, 0.000, 0.000): 8 I at 3.47 Å
   I (0.500, 0.000, 0.580): 2 Sr at 3.47 Å, 2 Ba at 3.53 Å
   I (0.500, 0.000, 0.750): 4 Ba at 3.53 Å
D) P321, 405.0 Å³ per formula unit, energy above the lowest 54.8 kJ/mol; a = 13.160 Å, c = 8.099 Å
   Ba (0.000, 0.590, 0.500): 8 I at 3.37–3.79 Å
   Ba (0.000, 0.271, 0.000): 8 I at 3.41–4.12 Å
   Sr (0.333, 0.667, 0.900): 6 I at 3.20–3.24 Å
   Sr (0.000, 0.000, 0.500): 6 I at 3.26 Å
   I (0.038, 0.829, 0.249): 1 Sr at 3.26 Å, 3 Ba at 3.41–4.12 Å
   I (0.276, 0.827, 0.656): 1 Sr at 3.24 Å, 3 Ba at 3.63–3.79 Å
   I (0.128, 0.546, 0.168): 1 Sr at 3.20 Å, 2 Ba at 3.37–3.42 Å

---

Ba2SrMnO6 polymorphs (±7 meV/atom)

A) Fm-3m, 147.6 Å³ per formula unit, energy above the lowest 0 meV/atom; a = 8.389 Å
   Ba (0.250, 0.250, 0.250): 12 O at 2.98 Å
   Sr (0.500, 0.000, 0.000): 6 O at 2.35 Å
   Mn (0.000, 0.500, 0.500): 6 O at 1.84 Å
   O (0.220, 0.000, 0.000): 1 Mn at 1.84 Å, 1 Sr at 2.35 Å, 4 Ba at 2.98 Å
B) Pn-3, 147.5 Å³ per formula unit, energy above the lowest 0 meV/atom; a = 8.388 Å; origin choice 2
   Ba (0.250, 0.250, 0.250): 12 O at 2.98 Å
   Ba (0.750, 0.750, 0.250): 12 O at 2.89–3.06 Å
   Sr (0.000, 0.000, 0.000): 6 O at 2.35 Å
   Mn (0.500, 0.500, 0.500): 6 O at 1.84 Å
   O (0.993, 0.007, 0.280): 1 Mn at 1.84 Å, 1 Sr at 2.35 Å, 4 Ba at 2.89–3.06 Å

---

Ba2SrN2 polymorphs (±0.8 kcal/mol)

1) Pmmn, 131.5 Å³ per formula unit, relative energy 8.3 kcal/mol
   Ba: 4 N at 2.56–2.97 Å
   Sr: 4 N at 2.65–2.68 Å
   N: 4 Ba at 2.56–2.97 Å, 2 Sr at 2.65–2.68 Å
2) P-3m1, 132.2 Å³ per formula unit, relative energy 0.0 kcal/mol
   Ba: 3 N at 2.58 Å
   Sr: 6 N at 2.80 Å
   N: 3 Ba at 2.58 Å, 3 Sr at 2.80 Å

---

Ba2SrWO6 polymorphs (±6 kJ/mol)

A) Fm-3m, 156.9 Å³ per formula unit, energy above the lowest 22.9 kJ/mol
   Ba: 12 O at 3.04 Å
   Sr: 6 O at 2.37 Å
   W: 6 O at 1.92 Å
   O: 1 W at 1.92 Å, 1 Sr at 2.37 Å, 4 Ba at 3.04 Å
B) R-3, 155.7 Å³ per formula unit, energy above the lowest 0.8 kJ/mol
   Ba: 12 O at 2.69–3.43 Å
   Sr: 6 O at 2.41 Å
   W: 6 O at 1.92 Å
   O: 1 W at 1.92 Å, 1 Sr at 2.41 Å, 4 Ba at 2.69–3.43 Å
C) Pn-3, 156.4 Å³ per formula unit, energy above the lowest 11.6 kJ/mol
   Ba: 12 O at 3.03 Å
   Ba: 12 O at 2.73–3.33 Å
   Sr: 6 O at 2.40 Å
   W: 6 O at 1.92 Å
   O: 1 W at 1.92 Å, 1 Sr at 2.40 Å, 4 Ba at 2.73–3.33 Å
D) C2/m, 155.7 Å³ per formula unit, energy above the lowest 0.0 kJ/mol
   Ba: 12 O at 2.67–3.46 Å
   Sr: 6 O at 2.41 Å
   W: 6 O at 1.92 Å
   O: 1 W at 1.93 Å, 1 Sr at 2.41 Å, 4 Ba at 2.75–3.36 Å
   O: 1 W at 1.92 Å, 1 Sr at 2.42 Å, 4 Ba at 2.67–3.46 Å

---

Ba2TbBiO6 polymorphs

1) Fm-3m, 158.2 Å³ per formula unit, relative energy 8.2 kJ/mol
   Ba: 12 O at 3.04 Å
   Tb: 6 O at 2.22 Å
   Bi: 6 O at 2.07 Å
   O: 1 Bi at 2.07 Å, 1 Tb at 2.22 Å, 4 Ba at 3.04 Å
2) C2/m, 157.4 Å³ per formula unit, relative energy 0.0 kJ/mol
   Ba: 12 O at 2.73–3.37 Å
   Tb: 6 O at 2.24 Å
   Bi: 6 O at 2.08 Å
   O: 1 Bi at 2.09 Å, 1 Tb at 2.24 Å, 4 Ba at 2.84–3.24 Å
   O: 1 Bi at 2.08 Å, 1 Tb at 2.24 Å, 4 Ba at 2.73–3.37 Å
3) Pn-3, 157.9 Å³ per formula unit, relative energy 5.9 kJ/mol
   Ba: 12 O at 3.03 Å
   Ba: 12 O at 2.83–3.24 Å
   Tb: 6 O at 2.23 Å
   Bi: 6 O at 2.08 Å
   O: 1 Bi at 2.08 Å, 1 Tb at 2.23 Å, 4 Ba at 2.83–3.24 Å